Relaxed crystal structures (computed, from a machine-learned potential, ±3 kJ/mol per atom)

FeS2
Space group Fd-3m (No. 227), 48 atoms in the conventional cell, origin choice 2
Cell: a = 9.274 Å
Fe ×16 at 0.5000 0.5000 0.0000
S ×32 at 0.2469 0.0031 0.0031
Volume 49.8 Å³ per formula unit, formation energy -82 kJ/mol

Sr3Ni2LaO8
Space group Amm2 (No. 38), 28 atoms in the conventional cell
Cell: a = 5.369 Å, b = 5.373 Å, c = 12.233 Å
Sr ×2 at 0.5000 0.5000 0.8584
Sr ×2 at 0.5000 0.0000 0.6386
Sr ×2 at 0.0000 0.5000 0.6423
La ×2 at 0.0000 0.0000 0.8614
Ni ×2 at 0.0000 0.0000 0.5032
Ni ×2 at 0.5000 0.5000 0.5025
O ×8 at 0.7545 0.2458 0.9968
O ×2 at 0.5000 0.5000 0.6573
O ×2 at 0.0000 0.0000 0.6630
O ×2 at 0.0000 0.5000 0.8443
O ×2 at 0.5000 0.0000 0.8415
Volume 176.5 Å³ per formula unit, formation energy -3341 kJ/mol